# Crystal structure (calculated, ±0.03 eV per atom)

### Xe2SbOF15
Space group P2_1/m (No. 11), 38 atoms in the conventional cell
Cell: a = 5.630 Å, b = 8.527 Å, c = 12.263 Å, β = 103.19 °
Sb ×2 at 0.2514 0.2500 0.9330; neighbours 6 F at 1.86–1.90 Å
Xe ×2 at 0.0850 0.7500 0.7859; neighbours 5 F at 1.81–1.85 Å
Xe ×2 at 0.3248 0.7500 0.4066; neighbours 1 O at 1.71 Å, 4 F at 1.90 Å
O ×2 at 0.4237 0.7500 0.5493; neighbours 1 Xe at 1.71 Å
F ×2 at 0.9479 0.7500 0.6372; neighbours 1 Xe at 1.81 Å
F ×4 at 0.4433 0.0923 0.6056; neighbours 1 Xe at 1.90 Å
F ×4 at 0.9098 0.4079 0.5848; neighbours 1 Xe at 1.91 Å
F ×2 at 0.9914 0.7500 0.9818; neighbours 1 Sb at 1.90 Å
F ×2 at 0.5133 0.7500 0.9292; neighbours 1 Sb at 1.89 Å
F ×4 at 0.8456 0.9003 0.7814; neighbours 1 Xe at 1.85 Å
F ×4 at 0.2430 0.4695 0.9360; neighbours 1 Sb at 1.87 Å
F ×4 at 0.2756 0.6001 0.7397; neighbours 1 Xe at 1.84 Å
F ×2 at 0.4923 0.2500 0.8513; neighbours 1 Sb at 1.86 Å
F ×2 at 0.9966 0.7500 0.1985; neighbours 1 Sb at 1.88 Å
Volume 286.6 Å³ per formula unit, formation energy −19.97 eV per formula unit

---

XeSbOF9
Space group P-1 (No. 2), 48 atoms in the conventional cell
Cell: a = 8.488 Å, b = 9.680 Å, c = 10.037 Å, α = 109.40 °, β = 92.91 °, γ = 104.25 °
Sb ×2 at 0.9317 0.7521 0.2526; neighbours 6 F at 1.85–1.91 Å
Sb ×2 at 0.4398 0.7750 0.5875; neighbours 6 F at 1.85–1.92 Å
Xe ×2 at 0.5537 0.2247 0.8729; neighbours 1 O at 1.71 Å, 3 F at 1.83–1.88 Å
Xe ×2 at 0.9295 0.7876 0.7237; neighbours 1 O at 1.71 Å, 3 F at 1.83–1.88 Å
O ×2 at 0.9004 0.1392 0.1496; neighbours 1 Xe at 1.71 Å
O ×2 at 0.7151 0.2118 0.9718; neighbours 1 Xe at 1.71 Å
F ×2 at 0.4322 0.0210 0.3012; neighbours 1 Sb at 1.92 Å
F ×2 at 0.5291 0.6521 0.9835; neighbours 1 Xe at 1.83 Å
F ×2 at 0.2950 0.2517 0.7618; neighbours 1 Sb at 1.91 Å
F ×2 at 0.1264 0.4592 0.8256; neighbours 1 Sb at 1.85 Å
F ×2 at 0.9356 0.7695 0.0735; neighbours 1 Sb at 1.86 Å
F ×2 at 0.9964 0.6149 0.6285; neighbours 1 Xe at 1.87 Å
F ×2 at 0.0828 0.2517 0.5630; neighbours 1 Sb at 1.87 Å
F ×2 at 0.4804 0.8206 0.4226; neighbours 1 Sb at 1.88 Å
F ×2 at 0.8217 0.9199 0.8395; neighbours 1 Xe at 1.88 Å
F ×2 at 0.6002 0.9261 0.0857; neighbours 1 Xe at 1.88 Å
F ×2 at 0.9815 0.9696 0.3325; neighbours 1 Sb at 1.91 Å
F ×2 at 0.3239 0.5763 0.4769; neighbours 1 Sb at 1.85 Å
F ×2 at 0.3575 0.2766 0.4163; neighbours 1 Sb at 1.90 Å
F ×2 at 0.7457 0.1522 0.4017; neighbours 1 Sb at 1.87 Å
F ×2 at 0.6647 0.4155 0.8666; neighbours 1 Xe at 1.88 Å
F ×2 at 0.7961 0.6528 0.7897; neighbours 1 Xe at 1.83 Å
F ×2 at 0.4170 0.7371 0.7564; neighbours 1 Sb at 1.86 Å
F ×2 at 0.8437 0.2306 0.7226; neighbours 1 Sb at 1.87 Å
Volume 186.5 Å³ per formula unit, formation energy -15.82 eV per formula unit